Relaxed crystal structures (computed, machine-learned potential, ±3 kJ/mol per atom)

MgV5O10
Space group P1 (No. 1), 16 atoms in the conventional cell
Cell: a = 5.240 Å, b = 5.475 Å, c = 7.206 Å, α = 79.09 °, β = 69.80 °, γ = 63.02 °
Mg ×1 at 0.1706 0.9645 0.5675; neighbours 5 O at 1.96–2.08 Å
V ×1 at 0.0036 0.9950 0.0191; neighbours 6 O at 1.73–2.12 Å
V ×1 at 0.7189 0.5198 0.6209; neighbours 6 O at 1.91–2.42 Å
V ×1 at 0.8791 0.5066 0.1699; neighbours 6 O at 1.73–2.10 Å
V ×1 at 0.3081 0.4795 0.3860; neighbours 6 O at 1.91–2.10 Å
V ×1 at 0.5681 0.0239 0.7887; neighbours 6 O at 1.69–2.08 Å
O ×1 at 0.9350 0.7303 0.6019; neighbours 3 V at 1.91–2.10 Å, 1 Mg at 2.08 Å
O ×1 at 0.3642 0.8062 0.7940; neighbours 3 V at 1.92–2.00 Å, 1 Mg at 2.06 Å
O ×1 at 0.7679 0.7761 0.0025; neighbours 3 V at 1.73–2.12 Å
O ×1 at 0.5348 0.6816 0.4072; neighbours 3 V at 1.95–2.01 Å, 1 Mg at 1.96 Å
O ×1 at 0.1097 0.7271 0.1882; neighbours 3 V at 1.73–2.10 Å
O ×1 at 0.8345 0.1919 0.7920; neighbours 3 V at 1.95–2.02 Å, 1 Mg at 2.02 Å
O ×1 at 0.6808 0.2883 0.1891; neighbours 3 V at 1.87–1.95 Å
O ×1 at 0.4685 0.2509 0.6037; neighbours 3 V at 1.69–2.42 Å
O ×1 at 0.2050 0.2093 0.0007; neighbours 3 V at 1.86–1.96 Å
O ×1 at 0.0675 0.2973 0.3937; neighbours 3 V at 1.91–2.06 Å, 1 Mg at 1.97 Å
Volume 172.8 Å³ per formula unit, formation energy -3929 kJ/mol

---

MgV2O4
Space group Pnma (No. 62), 28 atoms in the conventional cell
Cell: a = 9.095 Å, b = 2.866 Å, c = 10.280 Å
Mg ×4 at 0.7530 0.7500 0.3455; neighbours 7 O at 2.18–2.24 Å
V ×4 at 0.9087 0.2500 0.0995; neighbours 6 O at 1.94–2.07 Å, 2 V at 2.87 Å
V ×4 at 0.0616 0.7500 0.3812; neighbours 6 O at 1.93–2.07 Å, 2 V at 2.87 Å
O ×4 at 0.4071 0.2500 0.0705; neighbours 3 V at 1.97–2.07 Å, 2 Mg at 2.18 Å
O ×4 at 0.5457 0.2500 0.7196; neighbours 3 V at 1.93 Å, 1 Mg at 2.24 Å
O ×4 at 0.1236 0.2500 0.0385; neighbours 3 V at 2.04 Å, 2 Mg at 2.20 Å
O ×4 at 0.2981 0.7500 0.8160; neighbours 3 V at 2.03–2.07 Å, 2 Mg at 2.24 Å
Volume 67.0 Å³ per formula unit, formation energy -1793 kJ/mol